AgYS2 polymorphs (computed, from a machine-learned potential, ±7 meV/atom)

1) P4_12_12, 88.5 Å³ per formula unit, relative energy 0 meV/atom; a = 7.615 Å, c = 12.203 Å
   Y (0.499, 0.250, 0.128): 6 S at 2.72–2.74 Å
   Ag (0.517, 0.765, 0.177): 5 S at 2.50–3.24 Å
   S (0.769, 0.019, 0.102): 2 Ag at 2.50–2.88 Å, 3 Y at 2.72–2.74 Å
   S (0.480, 0.230, 0.905): 3 Ag at 2.50–3.24 Å, 3 Y at 2.72 Å

2) R3m, 93.1 Å³ per formula unit, relative energy 31 meV/atom; a = 3.938 Å, c = 20.795 Å
   Y (0.667, 0.333, 0.333): 6 S at 2.67–2.79 Å
   Ag (0.000, 0.000, 0.149): 4 S at 2.44–2.71 Å
   S (0.000, 0.000, 0.266): 1 Ag at 2.44 Å, 3 Y at 2.67 Å
   S (0.667, 0.333, 0.078): 3 Ag at 2.71 Å, 3 Y at 2.79 Å

AgZn polymorphs (±1.3 kJ/mol)

a) Pm-3m, 30.8 Å³ per formula unit, energy above the lowest 0.0 kJ/mol; a = 3.134 Å
   Zn: 8 Ag at 2.71 Å
   Ag: 8 Zn at 2.71 Å, 6 Ag at 3.13 Å
b) P-6m2, 31.3 Å³ per formula unit, energy above the lowest 3.8 kJ/mol; a = 2.860 Å, c = 4.417 Å
   Zn: 6 Ag at 2.76 Å, 6 Zn at 2.86 Å
   Ag: 6 Zn at 2.76 Å, 6 Ag at 2.86 Å
c) Pm, 31.0 Å³ per formula unit, energy above the lowest 2.5 kJ/mol; a = 7.542 Å, b = 2.825 Å, c = 13.111 Å, β = 90.3 °
   Zn: 5 to 8 Ag at 2.60–2.89 Å, 3 to 6 Zn at 2.63–2.82 Å
   Ag: 4 to 9 Zn at 2.60–2.89 Å, 4 to 8 Ag at 2.82–2.98 Å